# Relaxed crystal structures (computed, ±6 kJ/mol per atom)

Pb8As4Cl6O11
Space group P2_1/c (No. 14), 116 atoms in the conventional cell
Cell: a = 6.525 Å, b = 11.076 Å, c = 34.228 Å, β = 93.53 °
As ×4 at 0.1793 0.3810 0.3476
As ×4 at 0.2100 0.6325 0.9501
As ×4 at 0.2162 0.1110 0.9442
As ×4 at 0.8548 0.3607 0.1503
Pb ×4 at 0.7161 0.8624 0.4967
Pb ×4 at 0.3104 0.6168 0.5176
Pb ×4 at 0.7894 0.6197 0.2054
Pb ×4 at 0.6446 0.3719 0.3195
Pb ×4 at 0.5297 0.6752 0.4071
Pb ×4 at 0.4455 0.9360 0.5973
Pb ×4 at 0.3642 0.3657 0.1745
Pb ×4 at 0.1992 0.8774 0.7839
Cl ×4 at 0.8807 0.1151 0.4573
Cl ×4 at 0.8292 0.8788 0.8177
Cl ×4 at 0.1240 0.1374 0.0403
Cl ×4 at 0.0003 0.1268 0.7488
Cl ×4 at 0.7499 0.1195 0.8921
Cl ×4 at 0.1661 0.8803 0.6767
O ×4 at 0.6936 0.0134 0.6587
O ×4 at 0.3929 0.0017 0.9630
O ×4 at 0.7146 0.9147 0.1053
O ×4 at 0.6600 0.5126 0.6749
O ×4 at 0.6613 0.6317 0.8878
O ×4 at 0.6181 0.7347 0.5436
O ×4 at 0.4011 0.7601 0.4643
O ×4 at 0.6216 0.4930 0.0463
O ×4 at 0.2341 0.8274 0.3988
O ×4 at 0.3417 0.2439 0.8366
O ×4 at 0.3118 0.7469 0.8306
Volume 617.2 Å³ per formula unit, formation energy -3530 kJ/mol

CuSm3SiS7
Space group P6_3 (No. 173), 24 atoms in the conventional cell
Cell: a = 9.990 Å, c = 5.665 Å
Sm ×6 at 0.3573 0.2323 0.2495
Cu ×2 at 0.0000 0.0000 0.2210
Si ×2 at 0.3333 0.6667 0.3364
S ×6 at 0.1668 0.9109 0.2350
S ×6 at 0.1095 0.5868 0.4824
S ×2 at 0.3333 0.6667 0.9673
Volume 244.8 Å³ per formula unit, formation energy -2104 kJ/mol

NaNpH2O4
Space group P2_12_12_1 (No. 19), 32 atoms in the conventional cell
Cell: a = 6.035 Å, b = 7.582 Å, c = 7.799 Å
Na ×4 at 0.9561 0.0615 0.6718
Np ×4 at 0.5319 0.7651 0.6816
H ×4 at 0.7570 0.4416 0.5502
H ×4 at 0.6118 0.1109 0.4835
O ×4 at 0.1875 0.2979 0.7198
O ×4 at 0.5548 0.0674 0.5921
O ×4 at 0.7572 0.2307 0.9084
O ×4 at 0.6159 0.4618 0.6061
Volume 89.2 Å³ per formula unit, formation energy -1752 kJ/mol

---

# Relaxed crystal structures (±0.03 eV per atom)

Y4Si2S3O7
Space group I4_1/amd (No. 141), 128 atoms in the conventional cell, origin choice 2
Cell: a = 11.608 Å, c = 13.562 Å
Y ×16 at 0.7638 0.2500 0.4091; neighbours 4 O at 2.27–3.16 Å, 5 S at 2.75–3.32 Å
Y ×16 at 0.1718 0.4218 0.8750; neighbours 6 O at 2.36–2.51 Å, 3 S at 2.82–2.85 Å
Si ×16 at 0.3749 0.7500 0.1537; neighbours 4 O at 1.62–1.63 Å
S ×16 at 0.7500 0.6031 0.7500; neighbours 6 Y at 2.75–3.32 Å
S ×4 at 0.0000 0.2500 0.3750; neighbours 4 Y at 2.78 Å
S ×4 at 0.5000 0.2500 0.6250; neighbours 4 Y at 2.82 Å
O ×32 at 0.3589 0.8728 0.2085; neighbours 1 Si at 1.62 Å, 3 Y at 2.36–2.51 Å
O ×16 at 0.7672 0.2500 0.5761; neighbours 1 Si at 1.63 Å, 3 Y at 2.27–2.38 Å
O ×8 at 0.5000 0.7500 0.1009; neighbours 2 Si at 1.62 Å, 2 Y at 3.16 Å
Volume 228.4 Å³ per formula unit, formation energy -52.54 eV per formula unit
Same arrangement of atoms: Nd4Si2S3O7, Dy4Si2S3O7, Tm4Si2S3O7, Sm4Si2S3O7

SrNd10Se12Cl8O36
Space group P1 (No. 1), 134 atoms in the conventional cell
Cell: a = 12.816 Å, b = 12.943 Å, c = 15.288 Å, α = 89.47 °, β = 88.90 °, γ = 71.96 °
Sr: neighbours 4 O at 2.41–3.38 Å, 3 Cl at 2.87–3.11 Å, 1 Se at 3.28–3.51 Å
Nd: neighbours 4 to 10 O at 2.20–3.32 Å, 0 to 1 Se at 3.28–3.97 Å, 0 to 3 Cl at 2.70–3.16 Å
Se: neighbours 0 to 3 O at 1.64–1.91 Å, 0 to 2 Se at 2.24–2.49 Å, 0 to 3 Nd at 3.28–3.97 Å, 0 to 1 Cl at 2.16–2.19 Å, 0 to 1 Sr at 3.28–3.51 Å
Cl: neighbours 0 to 2 Nd at 2.70–3.16 Å, 0 to 1 Sr at 2.87–3.11 Å, 0 to 1 Se at 2.16–2.19 Å
O: neighbours 0 to 1 O at 1.32–1.50 Å, 0 to 4 Nd at 2.20–3.32 Å, 0 to 2 Se at 1.64–1.91 Å, 0 to 1 Sr at 2.41–3.38 Å
Volume 1205.4 Å³ per formula unit, formation energy -116.88 eV per formula unit